## Mixtures of solids and their lowest-energy products at 0 K (computed)

3 ZnSe + 2 Ho ⟶ 3 Zn + Ho2Se3   -120 ± 7 kcal/mol
CoBr2 + AgBr: no products of lower energy found
Au2O3 + Tl2O3: no products of lower energy found
BN + GdN: no products of lower energy found
MoS2 + BeS: no products of lower energy found
3 OsCl4 + 4 Mo ⟶ 3 Os + 4 MoCl3   -224 ± 9 kcal/mol
PtS + Ca ⟶ Pt + CaS   -95 ± 2 kcal/mol
ZnI2 + Tc: no products of lower energy found